Relaxed crystal structures (computed, ±5 kJ/mol per atom)

Ba4Cd3Sm2S10
Space group Cmc2_1 (No. 36), 76 atoms in the conventional cell
Cell: a = 4.172 Å, b = 17.908 Å, c = 26.520 Å
Ba ×4; neighbours 8 S at 3.11–3.53 Å
Ba ×4; neighbours 7 S at 3.09–3.28 Å
Ba ×4; neighbours 7 S at 3.13–3.29 Å
Ba ×4; neighbours 8 S at 3.09–3.51 Å
Sm ×4; neighbours 6 S at 2.77–2.84 Å
Sm ×4; neighbours 6 S at 2.77–2.82 Å
Cd ×4; neighbours 4 S at 2.45–2.65 Å
Cd ×4; neighbours 4 S at 2.42–2.70 Å
Cd ×4; neighbours 4 S at 2.50–2.68 Å
S ×4; neighbours 2 Sm at 2.77 Å, 3 Ba at 3.13–3.17 Å
S ×4; neighbours 2 Sm at 2.82 Å, 3 Ba at 3.09–3.13 Å
S ×4; neighbours 2 Cd at 2.53 Å, 1 Sm at 2.82 Å, 2 Ba at 3.35 Å
S ×4; neighbours 2 Cd at 2.57 Å, 1 Sm at 2.81 Å, 2 Ba at 3.20 Å
S ×4; neighbours 2 Cd at 2.45 Å, 1 Sm at 2.79 Å, 2 Ba at 3.51–3.53 Å
S ×4; neighbours 1 Cd at 2.42 Å, 4 Ba at 3.09–3.11 Å
S ×4; neighbours 2 Cd at 2.50–2.65 Å, 4 Ba at 3.16–3.22 Å
S ×4; neighbours 1 Cd at 2.62 Å, 1 Sm at 2.78 Å, 4 Ba at 3.17–3.23 Å
S ×4; neighbours 1 Cd at 2.70 Å, 2 Sm at 2.77 Å, 3 Ba at 3.38–3.53 Å
S ×4; neighbours 1 Cd at 2.68 Å, 2 Sm at 2.84 Å, 3 Ba at 3.28 Å
Volume 495.4 Å³ per formula unit, formation energy −3545 kJ/mol

BaCdSnS4
Space group Fdd2 (No. 43), 224 atoms in the conventional cell
Cell: a = 21.496 Å, b = 21.708 Å, c = 13.103 Å
Ba ×16; neighbours 8 S at 3.19–3.30 Å
Ba ×8; neighbours 8 S at 3.19–3.27 Å
Ba ×8; neighbours 8 S at 3.19–3.27 Å
Cd ×16; neighbours 4 S at 2.46–2.59 Å
Cd ×16; neighbours 4 S at 2.46–2.59 Å
Sn ×16; neighbours 4 S at 2.37–2.41 Å
Sn ×16; neighbours 4 S at 2.36–2.41 Å
S ×16; neighbours 1 Sn at 2.39 Å, 1 Cd at 2.58 Å, 2 Ba at 3.24–3.27 Å
S ×16; neighbours 1 Sn at 2.40 Å, 1 Cd at 2.58 Å, 2 Ba at 3.27–3.30 Å
S ×16; neighbours 1 Sn at 2.41 Å, 1 Cd at 2.46 Å, 2 Ba at 3.19 Å
S ×16; neighbours 1 Sn at 2.41 Å, 1 Cd at 2.46 Å, 2 Ba at 3.19 Å
S ×16; neighbours 1 Sn at 2.37 Å, 1 Cd at 2.59 Å, 2 Ba at 3.23 Å
S ×16; neighbours 1 Sn at 2.36 Å, 1 Cd at 2.59 Å, 2 Ba at 3.21 Å
S ×16; neighbours 1 Sn at 2.40 Å, 1 Cd at 2.58 Å, 2 Ba at 3.27 Å
S ×16; neighbours 1 Sn at 2.39 Å, 1 Cd at 2.59 Å, 2 Ba at 3.25–3.27 Å
Volume 191.1 Å³ per formula unit, formation energy −827 kJ/mol

Ba3CdSn2S8
Space group I-42d (No. 122), 112 atoms in the conventional cell
Cell: a = 14.621 Å, c = 14.698 Å
Ba ×8; neighbours 8 S at 3.11–3.46 Å
Ba ×8; neighbours 8 S at 3.16–3.46 Å
Ba ×8; neighbours 8 S at 3.13–3.54 Å
Cd ×8; neighbours 4 S at 2.53 Å
Sn ×16; neighbours 4 S at 2.35–2.44 Å
S ×16; neighbours 1 Sn at 2.35 Å, 3 Ba at 3.14–3.46 Å
S ×16; neighbours 1 Sn at 2.43 Å, 1 Cd at 2.53 Å, 3 Ba at 3.22–3.54 Å
S ×16; neighbours 1 Sn at 2.44 Å, 1 Cd at 2.55 Å, 3 Ba at 3.22–3.46 Å
S ×16; neighbours 1 Sn at 2.35 Å, 3 Ba at 3.11–3.16 Å
Volume 392.8 Å³ per formula unit, formation energy −1976 kJ/mol

Ba4Cd3Tb2S10
Space group Cmc2_1 (No. 36), 76 atoms in the conventional cell
Cell: a = 4.144 Å, b = 17.870 Å, c = 26.482 Å
Ba ×4; neighbours 8 S at 3.11–3.58 Å
Ba ×4; neighbours 7 S at 3.07–3.28 Å
Ba ×4; neighbours 7 S at 3.12–3.28 Å
Ba ×4; neighbours 8 S at 3.09–3.49 Å
Tb ×4; neighbours 6 S at 2.74–2.81 Å
Tb ×4; neighbours 6 S at 2.74–2.78 Å
Cd ×4; neighbours 4 S at 2.45–2.65 Å
Cd ×4; neighbours 4 S at 2.42–2.70 Å
Cd ×4; neighbours 4 S at 2.50–2.68 Å
S ×4; neighbours 2 Tb at 2.74 Å, 3 Ba at 3.12–3.16 Å
S ×4; neighbours 2 Tb at 2.78 Å, 3 Ba at 3.07–3.12 Å
S ×4; neighbours 2 Cd at 2.53 Å, 1 Tb at 2.79 Å, 2 Ba at 3.34 Å
S ×4; neighbours 2 Cd at 2.56 Å, 1 Tb at 2.77 Å, 2 Ba at 3.20 Å
S ×4; neighbours 2 Cd at 2.45 Å, 1 Tb at 2.76 Å, 2 Ba at 3.49–3.58 Å
S ×4; neighbours 1 Cd at 2.42 Å, 4 Ba at 3.09–3.11 Å
S ×4; neighbours 2 Cd at 2.50–2.65 Å, 4 Ba at 3.15–3.21 Å
S ×4; neighbours 1 Cd at 2.63 Å, 1 Tb at 2.75 Å, 4 Ba at 3.17–3.22 Å
S ×4; neighbours 1 Cd at 2.70 Å, 2 Tb at 2.74 Å, 3 Ba at 3.35–3.54 Å
S ×4; neighbours 1 Cd at 2.68 Å, 2 Tb at 2.81 Å, 3 Ba at 3.28 Å
Volume 490.2 Å³ per formula unit, formation energy −3558 kJ/mol

BaCdSb2
Space group Imm2 (No. 44), 16 atoms in the conventional cell
Cell: a = 4.521 Å, b = 23.988 Å, c = 4.587 Å
Ba ×4; neighbours 8 Sb at 3.53–3.58 Å, 4 Cd at 3.98–4.02 Å, 4 Ba at 4.52–4.59 Å
Cd ×4; neighbours 4 Sb at 2.91–2.92 Å, 4 Cd at 3.22 Å, 4 Ba at 3.98–4.02 Å
Sb ×4; neighbours 4 Cd at 2.91–2.92 Å, 4 Ba at 3.53 Å
Sb ×2; neighbours 2 Sb at 2.95 Å, 4 Ba at 3.55 Å
Sb ×2; neighbours 2 Sb at 2.95 Å, 4 Ba at 3.53–3.58 Å
Volume 124.4 Å³ per formula unit, formation energy −294 kJ/mol

Ba21Cd4Sb18
Space group Cmce (No. 64), 344 atoms in the conventional cell
Cell: a = 18.173 Å, b = 19.026 Å, c = 36.979 Å
Ba ×8; neighbours 7 Sb at 3.33–4.29 Å, 10 Ba at 4.34–4.77 Å
Ba ×16; neighbours 6 Sb at 3.38–3.84 Å, 1 Cd at 3.68 Å, 8 Ba at 4.13–4.77 Å
Ba ×16; neighbours 6 Sb at 3.43–3.69 Å, 2 Cd at 3.55–3.86 Å, 7 Ba at 3.75–4.69 Å
Ba ×16; neighbours 6 Sb at 3.36–3.68 Å, 7 Ba at 3.75–4.96 Å, 2 Cd at 3.98–4.09 Å
Ba ×16; neighbours 6 Sb at 3.47–3.67 Å, 9 Ba at 3.96–5.20 Å
Ba ×16; neighbours 7 Sb at 3.43–4.14 Å, 9 Ba at 4.15–5.18 Å, 2 Cd at 4.25 Å
Ba ×8; neighbours 7 Sb at 3.56–4.03 Å, 2 Cd at 3.79 Å, 8 Ba at 4.33–4.68 Å
Ba ×16; neighbours 6 Sb at 3.37–4.02 Å, 2 Cd at 3.60–3.75 Å, 8 Ba at 4.13–4.96 Å
Ba ×16; neighbours 6 Sb at 3.39–3.65 Å, 9 Ba at 4.07–4.89 Å, 1 Cd at 4.20 Å
Ba ×8; neighbours 2 Cd at 3.56 Å, 7 Sb at 3.57–4.01 Å, 8 Ba at 4.22–4.62 Å
Ba ×16; neighbours 7 Sb at 3.42–4.05 Å, 10 Ba at 3.98–5.18 Å
Ba ×16; neighbours 6 Sb at 3.40–4.15 Å, 1 Cd at 3.96 Å, 9 Ba at 4.03–5.01 Å
Cd ×16; neighbours 4 Sb at 2.91–3.08 Å, 7 Ba at 3.56–4.20 Å
Cd ×8; neighbours 4 Sb at 2.87–3.01 Å, 1 Cd at 3.10 Å, 6 Ba at 3.55–4.25 Å
Cd ×8; neighbours 4 Sb at 2.92–2.98 Å, 1 Cd at 3.10 Å, 6 Ba at 3.60–4.25 Å
Sb ×8; neighbours 2 Cd at 2.98 Å, 7 Ba at 3.52–4.29 Å
Sb ×16; neighbours 1 Cd at 2.91 Å, 7 Ba at 3.51–4.15 Å
Sb ×16; neighbours 1 Cd at 3.08 Å, 8 Ba at 3.43–4.14 Å
Sb ×8; neighbours 1 Cd at 2.92 Å, 8 Ba at 3.46–3.97 Å
Sb ×8; neighbours 1 Sb at 2.89 Å, 8 Ba at 3.53–4.09 Å
Sb ×8; neighbours 8 Ba at 3.39–3.68 Å
Sb ×8; neighbours 1 Cd at 2.97 Å, 8 Ba at 3.51–4.02 Å
Sb ×16; neighbours 2 Cd at 2.87–2.98 Å, 6 Ba at 3.40–3.84 Å
Sb ×16; neighbours 8 Ba at 3.33–3.82 Å
Sb ×8; neighbours 1 Sb at 2.90 Å, 8 Ba at 3.47–3.99 Å
Sb ×8; neighbours 8 Ba at 3.42–3.59 Å
Sb ×8; neighbours 1 Sb at 2.83 Å, 7 Ba at 3.36–4.03 Å
Sb ×8; neighbours 3 Cd at 2.93–3.01 Å, 6 Ba at 3.56–3.69 Å
Sb ×8; neighbours 1 Sb at 2.89 Å, 1 Cd at 3.01 Å, 7 Ba at 3.45–4.01 Å
Volume 1598.2 Å³ per formula unit, formation energy −4877 kJ/mol